# Relaxed crystal structures (computed, ±0.03 eV/atom)

LiTaO3
Space group Pnma (No. 62), 20 atoms in the conventional cell
Cell: a = 5.064 Å, b = 8.368 Å, c = 4.692 Å
Li ×4 at 0.0000 0.0000 0.0000; neighbours 6 O at 1.91–2.34 Å
Ta ×4 at 0.0574 0.2500 0.5559; neighbours 6 O at 1.90–2.08 Å
O ×4 at 0.3958 0.2500 0.3095; neighbours 2 Ta at 1.90–2.07 Å, 2 Li at 2.34 Å
O ×8 at 0.2992 0.1004 0.7942; neighbours 2 Li at 1.91–1.98 Å, 2 Ta at 1.94–2.08 Å
Volume 49.7 Å³ per formula unit, formation energy -2.839 eV/atom

LiTaO3
Space group Cmcm (No. 63), 20 atoms in the conventional cell
Cell: a = 6.538 Å, b = 7.492 Å, c = 5.644 Å
Li ×4 at 0.0000 0.0000 0.0000; neighbours 4 O at 1.97–2.02 Å
Ta ×4 at 0.0000 0.4218 0.2500; neighbours 5 O at 1.78–1.97 Å
O ×4 at 0.0000 0.1842 0.2500; neighbours 1 Ta at 1.78 Å, 2 Li at 1.97 Å
O ×8 at 0.6912 0.0000 0.0000; neighbours 2 Ta at 1.97 Å, 1 Li at 2.02 Å
Volume 69.1 Å³ per formula unit, formation energy -2.744 eV/atom

LiTa2O6
Space group P1 (No. 1), 9 atoms in the conventional cell
Cell: a = 5.149 Å, b = 5.156 Å, c = 5.386 Å, α = 116.48 °, β = 90.96 °, γ = 118.37 °
Li ×1 at 0.7843 0.5784 0.3754; neighbours 6 O at 2.01–2.41 Å
Ta ×1 at 0.4732 0.9700 0.4972; neighbours 6 O at 1.85–2.13 Å
Ta ×1 at 0.0144 0.0395 0.0382; neighbours 6 O at 1.88–2.19 Å
O ×1 at 0.6636 0.8748 0.7276; neighbours 2 Ta at 1.92–1.99 Å, 1 Li at 2.16 Å
O ×1 at 0.2511 0.0880 0.7414; neighbours 2 Ta at 1.85–2.06 Å, 1 Li at 2.41 Å
O ×1 at 0.8322 0.4998 0.7180; neighbours 1 Li at 2.09 Å, 2 Ta at 2.13–2.19 Å
O ×1 at 0.7609 0.8840 0.2515; neighbours 2 Ta at 1.88–2.08 Å, 1 Li at 2.01 Å
O ×1 at 0.1198 0.5023 0.2409; neighbours 2 Ta at 1.90–1.95 Å, 1 Li at 2.02 Å
O ×1 at 0.3775 0.1174 0.2412; neighbours 2 Ta at 1.92–2.00 Å, 1 Li at 2.06 Å
Volume 107.7 Å³ per formula unit, formation energy -2.626 eV/atom

Li5TaO5
Space group C2/m (No. 12), 22 atoms in the conventional cell
Cell: a = 9.683 Å, b = 3.984 Å, c = 5.776 Å, β = 108.69 °
Li ×4 at 0.7854 0.5000 0.1537; neighbours 5 O at 1.92–2.38 Å
Li ×4 at 0.8082 0.5000 0.6390; neighbours 5 O at 1.98–2.25 Å
Li ×2 at 0.0000 0.0000 0.0000; neighbours 4 O at 1.96–2.11 Å
Ta ×2 at 0.0000 0.0000 0.5000; neighbours 6 O at 1.97–1.99 Å
O ×4 at 0.6456 0.5000 0.3263; neighbours 5 Li at 1.92–2.04 Å, 1 Ta at 1.98 Å
O ×4 at 0.6570 0.5000 0.8174; neighbours 5 Li at 1.94–2.11 Å, 1 Ta at 1.97 Å
O ×2 at 0.5000 0.0000 0.5000; neighbours 2 Ta at 1.99 Å, 4 Li at 2.25–2.38 Å
Volume 105.5 Å³ per formula unit, formation energy -2.577 eV/atom

LiTa3O8
Space group Pm (No. 6), 96 atoms in the conventional cell
Cell: a = 7.647 Å, b = 16.635 Å, c = 8.889 Å, β = 90.03 °
Li ×2 at 0.2505 0.7551 0.5344; neighbours 3 O at 1.93–1.95 Å
Li ×2 at 0.2609 0.8352 0.0908; neighbours 5 O at 2.13–2.40 Å
Li ×2 at 0.7480 0.7447 0.4638; neighbours 3 O at 1.93–1.95 Å
Li ×2 at 0.7573 0.6653 0.9096; neighbours 5 O at 2.14–2.40 Å
Ta ×2 at 0.0049 0.8108 0.8095; neighbours 6 O at 1.91–2.08 Å
Ta ×2 at 0.0080 0.1179 0.3885; neighbours 6 O at 1.91–2.03 Å
Ta ×2 at 0.9994 0.6899 0.1880; neighbours 6 O at 1.94–2.08 Å
Ta ×1 at 0.9793 0.0000 0.6827; neighbours 7 O at 1.83–2.12 Å
Ta ×1 at 0.5067 0.5000 0.3159; neighbours 7 O at 1.87–2.11 Å
Ta ×1 at 0.4837 0.0000 0.6883; neighbours 7 O at 1.85–2.12 Å
Ta ×1 at 0.0111 0.5000 0.3137; neighbours 7 O at 1.85–2.13 Å
Ta ×2 at 0.5030 0.1900 0.8114; neighbours 6 O at 1.92–2.08 Å
Ta ×2 at 0.9875 0.3825 0.6084; neighbours 6 O at 1.91–2.03 Å
Ta ×2 at 0.5009 0.6894 0.1904; neighbours 6 O at 1.93–2.08 Å
Ta ×1 at 0.5205 0.0000 0.0558; neighbours 6 O at 1.83–2.08 Å
Ta ×1 at 0.0217 0.5000 0.9447; neighbours 6 O at 1.84–2.07 Å
Ta ×1 at 0.5210 0.5000 0.9514; neighbours 6 O at 1.82–2.07 Å
Ta ×2 at 0.4918 0.6166 0.6117; neighbours 6 O at 1.88–2.04 Å
Ta ×1 at 0.0192 0.0000 0.0469; neighbours 6 O at 1.82–2.07 Å
Ta ×2 at 0.5041 0.8838 0.3917; neighbours 6 O at 1.88–2.04 Å
O ×2 at 0.7487 0.8930 0.3931; neighbours 2 Ta at 1.88–1.99 Å
O ×2 at 0.9946 0.1189 0.6167; neighbours 3 Ta at 2.03–2.08 Å
O ×2 at 0.0014 0.6188 0.3810; neighbours 3 Ta at 2.02–2.08 Å
O ×2 at 0.2485 0.1487 0.4136; neighbours 2 Ta at 1.92–2.04 Å, 1 Li at 1.93 Å
O ×2 at 0.0330 0.4252 0.1242; neighbours 3 Ta at 2.01–2.10 Å
O ×2 at 0.9640 0.0750 0.8731; neighbours 3 Ta at 2.01–2.11 Å
O ×2 at 0.5431 0.7696 0.3431; neighbours 2 Ta at 1.93–1.97 Å, 1 Li at 1.94 Å
O ×2 at 0.7478 0.3513 0.5859; neighbours 2 Ta at 1.91–2.04 Å, 1 Li at 1.93 Å
O ×2 at 0.4972 0.3814 0.3838; neighbours 3 Ta at 2.03–2.08 Å
O ×1 at 0.5299 0.5000 0.5529; neighbours 3 Ta at 2.03–2.11 Å
O ×2 at 0.5453 0.5913 0.8170; neighbours 2 Ta at 1.92–1.94 Å, 1 Li at 2.19 Å
O ×2 at 0.5293 0.9254 0.8754; neighbours 3 Ta at 2.01–2.10 Å
O ×2 at 0.7478 0.6741 0.1502; neighbours 2 Ta at 1.94–1.97 Å, 1 Li at 2.14 Å
O ×1 at 0.2538 0.0000 0.0106; neighbours 2 Ta at 1.82–2.08 Å
O ×2 at 0.4966 0.1185 0.6191; neighbours 3 Ta at 2.02–2.08 Å
O ×1 at 0.7419 0.0000 0.6587; neighbours 2 Ta at 1.83–1.99 Å
O ×1 at 0.4648 0.0000 0.4502; neighbours 3 Ta at 2.02–2.12 Å
O ×2 at 0.9504 0.7702 0.3398; neighbours 2 Ta at 1.94–1.96 Å, 1 Li at 1.95 Å
O ×2 at 0.4560 0.9110 0.1852; neighbours 2 Ta at 1.93 Å, 1 Li at 2.13 Å
O ×2 at 0.0444 0.0912 0.1822; neighbours 2 Ta at 1.91–1.95 Å, 1 Li at 2.21 Å
O ×1 at 0.9692 0.5000 0.5500; neighbours 3 Ta at 2.03–2.13 Å
O ×2 at 0.2472 0.3935 0.6081; neighbours 2 Ta at 1.88–1.99 Å
O ×2 at 0.7487 0.7880 0.8021; neighbours 2 Ta at 1.92–2.00 Å, 1 Li at 2.26 Å
O ×2 at 0.4970 0.7525 0.0030; neighbours 2 Ta at 1.95 Å, 1 Li at 2.40 Å
O ×2 at 0.4516 0.2696 0.6598; neighbours 2 Ta at 1.93–1.97 Å, 1 Li at 1.94 Å
O ×1 at 0.0249 0.0000 0.4472; neighbours 3 Ta at 2.03–2.12 Å
O ×2 at 0.9557 0.4110 0.8155; neighbours 2 Ta at 1.92–1.94 Å, 1 Li at 2.15 Å
O ×2 at 0.2481 0.7123 0.1971; neighbours 2 Ta at 1.94–1.97 Å, 1 Li at 2.25 Å
O ×1 at 0.2568 0.5000 0.9032; neighbours 2 Ta at 1.84–2.07 Å
O ×2 at 0.2480 0.8263 0.8508; neighbours 2 Ta at 1.91–2.00 Å, 1 Li at 2.14 Å
O ×2 at 0.4683 0.5747 0.1274; neighbours 3 Ta at 2.00–2.11 Å
O ×1 at 0.2427 0.0000 0.7020; neighbours 2 Ta at 1.85–2.02 Å
O ×2 at 0.0459 0.7301 0.6571; neighbours 2 Ta at 1.93–1.97 Å, 1 Li at 1.95 Å
O ×2 at 0.9955 0.2528 0.9963; neighbours 2 Ta at 1.95–1.97 Å, 1 Li at 2.40 Å
O ×1 at 0.7555 0.0000 0.0971; neighbours 2 Ta at 1.83–2.07 Å
O ×1 at 0.7555 0.5000 0.9896; neighbours 2 Ta at 1.82–2.07 Å
O ×1 at 0.2505 0.5000 0.3407; neighbours 2 Ta at 1.85–1.97 Å
O ×1 at 0.7502 0.5000 0.2988; neighbours 2 Ta at 1.87–2.00 Å
Volume 141.3 Å³ per formula unit, formation energy -3.005 eV/atom

LiTa3O8
Space group C2/c (No. 15), 48 atoms in the conventional cell
Cell: a = 9.384 Å, b = 11.495 Å, c = 5.028 Å, β = 90.96 °
Li ×4 at 0.5000 0.3422 0.2500; neighbours 6 O at 2.07–2.34 Å
Ta ×4 at 0.5000 0.8312 0.2500; neighbours 6 O at 1.95–2.04 Å
Ta ×8 at 0.7597 0.0867 0.2518; neighbours 6 O at 1.86–2.24 Å
O ×8 at 0.3830 0.6973 0.3966; neighbours 2 Ta at 1.86–2.04 Å, 1 Li at 2.12 Å
O ×8 at 0.1448 0.0497 0.5649; neighbours 2 Ta at 1.89–2.02 Å, 1 Li at 2.07 Å
O ×8 at 0.6160 0.8208 0.5764; neighbours 2 Ta at 1.92–1.96 Å, 1 Li at 2.34 Å
O ×8 at 0.3671 0.0623 0.9172; neighbours 3 Ta at 1.95–2.24 Å
Volume 135.6 Å³ per formula unit, formation energy -3.029 eV/atom

LiTa3O8
Space group P1 (No. 1), 96 atoms in the conventional cell
Cell: a = 7.702 Å, b = 8.883 Å, c = 16.767 Å, α = 90.00 °, β = 90.05 °, γ = 90.18 °
Li: neighbours 4 to 5 O at 1.87–2.45 Å
Ta: neighbours 6 to 7 O at 1.84–2.15 Å
O: neighbours 2 to 3 Ta at 1.84–2.15 Å, 0 to 2 Li at 1.87–2.45 Å
Volume 143.4 Å³ per formula unit, formation energy -3.004 eV/atom

LiTaO3
Space group R3c (No. 161), 30 atoms in the conventional cell
Cell: a = 5.117 Å, c = 13.759 Å
Li ×6 at 0.6667 0.3333 0.0512; neighbours 6 O at 2.02–2.27 Å
Ta ×6 at 0.6667 0.3333 0.3329; neighbours 6 O at 1.90–2.07 Å
O ×18 at 0.2872 0.3226 0.0982; neighbours 2 Ta at 1.90–2.07 Å, 2 Li at 2.02–2.27 Å
Volume 52.0 Å³ per formula unit, formation energy -2.956 eV/atom